Reactions of solids, 0 K (calculated, from a machine-learned potential)

4 NdN + 3 HfO2 → 2 Nd2O3 + Hf3N4   -218 ± 60 kJ/mol
Na2Se + SrF2 → 2 NaF + SrSe   -13 ± 17 kJ/mol
3 Rb2S + 2 NdF3 → 6 RbF + Nd2S3   -63 ± 40 kJ/mol

* * *

3 MgSe + 2 ScF3 ⟶ 3 MgF2 + Sc2Se3   -1.51 ± 0.4 eV
3 ZnSe + 2 LaN ⟶ Zn3N2 + La2Se3   -0.57 ± 0.3 eV
3 CaO + Gd2S3 ⟶ 3 CaS + Gd2O3   -2.11 ± 0.3 eV
4 AgBr + ZrCl4 ⟶ 4 AgCl + ZrBr4   1.63 ± 0.09 eV
3 Cs2Se + 2 NdBr3 ⟶ 6 CsBr + Nd2Se3   -6.83 ± 0.5 eV
3 Li2O + 2 AlBr3 ⟶ 6 LiBr + Al2O3   -9.90 ± 0.3 eV
2 CdCl2 + HfSe2 ⟶ 2 CdSe + HfCl4   -0.63 ± 0.3 eV
2 Sc2O3 + 3 ZrBr4 ⟶ 4 ScBr3 + 3 ZrO2   -2.16 ± 0.4 eV
3 MgSe + Y2Te3 ⟶ 3 MgTe + Y2Se3   0.11 ± 0.3 eV
3 BaSe + 2 YBr3 ⟶ 3 BaBr2 + Y2Se3   -2.57 ± 0.4 eV